Relaxed crystal structures (calculated, from a machine-learned potential, ±4 kJ/mol per atom)

Tl2PtCl6
Space group Fm-3m (No. 225), 36 atoms in the conventional cell
Cell: a = 9.667 Å
Tl ×8; neighbours 12 Cl at 3.42 Å
Pt ×4; neighbours 6 Cl at 2.31 Å
Cl ×24; neighbours 1 Pt at 2.31 Å, 4 Tl at 3.42 Å
Volume 225.8 Å³ per formula unit, formation energy -777 kJ/mol
Same arrangement of atoms: K2SeBr6, Rb2SeCl6, Rb2PtCl6, Ca2RuH6

PuCl
Space group P-6m2 (No. 187), 2 atoms in the conventional cell
Cell: a = 3.444 Å, c = 4.470 Å
Pu ×1; neighbours 6 Cl at 2.99 Å
Cl ×1; neighbours 6 Pu at 2.99 Å
Volume 45.9 Å³ per formula unit, formation energy -277 kJ/mol

PuCl3
Space group P6_3/m (No. 176), 8 atoms in the conventional cell
Cell: a = 7.348 Å, c = 4.235 Å
Pu ×2; neighbours 9 Cl at 2.87–2.90 Å
Cl ×6; neighbours 3 Pu at 2.87–2.90 Å
Volume 99.0 Å³ per formula unit, formation energy -966 kJ/mol
Same arrangement of atoms: PrBr3, NpBr3, AcCl3, GdCl3

Rb2PuCl5
Space group Pnma (No. 62), 32 atoms in the conventional cell
Cell: a = 12.944 Å, b = 8.865 Å, c = 8.061 Å
Rb ×8; neighbours 9 Cl at 3.22–3.86 Å
Pu ×4; neighbours 7 Cl at 2.73–2.84 Å
Cl ×8; neighbours 2 Pu at 2.83 Å, 3 Rb at 3.44–3.86 Å
Cl ×4; neighbours 1 Pu at 2.73 Å, 4 Rb at 3.31–3.38 Å
Cl ×4; neighbours 1 Pu at 2.77 Å, 4 Rb at 3.22–3.26 Å
Cl ×4; neighbours 1 Pu at 2.75 Å, 4 Rb at 3.23–3.26 Å
Volume 231.2 Å³ per formula unit, formation energy -1890 kJ/mol

RbCl
Space group Pm-3m (No. 221), 2 atoms in the conventional cell
Cell: a = 3.875 Å
Rb ×1; neighbours 8 Cl at 3.36 Å
Cl ×1; neighbours 8 Rb at 3.36 Å
Volume 58.2 Å³ per formula unit, formation energy -433 kJ/mol
Same arrangement of atoms: TlS, RbF, AgN, EuS

RbReCl4
Space group Cmcm (No. 63), 72 atoms in the conventional cell
Cell: a = 10.330 Å, b = 14.766 Å, c = 12.043 Å
Rb ×8; neighbours 12 Cl at 3.22–4.11 Å
Rb ×4; neighbours 11 Cl at 3.20–3.90 Å
Re ×8; neighbours 5 Cl at 2.31–2.55 Å, 2 Re at 2.45 Å
Re ×4; neighbours 5 Cl at 2.32–2.56 Å, 2 Re at 2.46 Å
Cl ×8; neighbours 1 Re at 2.55 Å, 3 Rb at 3.20–3.22 Å
Cl ×4; neighbours 1 Re at 2.56 Å, 5 Rb at 3.25–3.97 Å
Cl ×16; neighbours 1 Re at 2.31 Å, 2 Rb at 3.24–3.38 Å
Cl ×8; neighbours 2 Re at 2.41 Å, 3 Rb at 3.42–3.90 Å
Cl ×8; neighbours 1 Re at 2.32 Å, 3 Rb at 3.48–3.51 Å
Cl ×4; neighbours 2 Re at 2.40 Å, 4 Rb at 4.11 Å
Volume 153.1 Å³ per formula unit, formation energy -749 kJ/mol